Relaxed crystal structures (calculated, ±1.2 kcal/mol per atom)

### CaU3C2O20
Space group Pc (No. 7), 104 atoms in the conventional cell
Cell: a = 6.897 Å, b = 13.884 Å, c = 16.561 Å, β = 112.81 °
Ca ×2 at 0.5924 0.2558 0.2979; neighbours 9 O at 2.37–3.14 Å
Ca ×2 at 0.4191 0.2425 0.6950; neighbours 9 O at 2.39–3.14 Å
U ×2 at 0.6594 0.9767 0.1074; neighbours 8 O at 1.78–2.62 Å
U ×2 at 0.3576 0.5225 0.8868; neighbours 8 O at 1.77–2.61 Å
U ×2 at 0.2599 0.0303 0.2158; neighbours 7 O at 1.78–2.54 Å
U ×2 at 0.7550 0.4673 0.7803; neighbours 7 O at 1.78–2.55 Å
U ×2 at 0.0626 0.9206 0.0003; neighbours 7 O at 1.77–2.50 Å
U ×2 at 0.9564 0.5827 0.9943; neighbours 7 O at 1.77–2.51 Å
C ×2 at 0.8289 0.0802 0.2824; neighbours 3 O at 1.27–1.30 Å
C ×2 at 0.1850 0.4144 0.7146; neighbours 3 O at 1.27–1.30 Å
C ×2 at 0.4966 0.8959 0.9283; neighbours 3 O at 1.27 Å
C ×2 at 0.5187 0.6062 0.0656; neighbours 3 O at 1.27 Å
O ×2 at 0.9631 0.0319 0.9487; neighbours 1 U at 1.77 Å
O ×2 at 0.0716 0.4756 0.0502; neighbours 1 U at 1.77 Å
O ×2 at 0.4325 0.1291 0.3482; neighbours 1 C at 1.27 Å, 1 Ca at 2.39 Å, 1 U at 2.47 Å
O ×2 at 0.5791 0.3711 0.6461; neighbours 1 C at 1.27 Å, 1 Ca at 2.40 Å, 1 U at 2.47 Å
O ×2 at 0.6459 0.8583 0.1528; neighbours 1 U at 1.83 Å, 1 Ca at 2.40 Å
O ×2 at 0.3748 0.6382 0.8374; neighbours 1 U at 1.83 Å, 1 Ca at 2.37 Å
O ×2 at 0.7407 0.3588 0.0558; neighbours 1 O at 1.20 Å
O ×2 at 0.8476 0.2977 0.0416; neighbours 1 O at 1.20 Å
O ×2 at 0.1828 0.1493 0.1752; neighbours 1 U at 1.78 Å, 1 Ca at 3.14 Å
O ×2 at 0.8271 0.3479 0.8205; neighbours 1 U at 1.78 Å, 1 Ca at 3.14 Å
O ×2 at 0.6901 0.8886 0.9804; neighbours 1 C at 1.28 Å, 2 U at 2.50 Å
O ×2 at 0.3266 0.6164 0.0121; neighbours 1 C at 1.28 Å, 2 U at 2.50–2.53 Å
O ×2 at 0.9903 0.9569 0.1173; neighbours 3 U at 2.19–2.24 Å
O ×2 at 0.0265 0.5437 0.8778; neighbours 3 U at 2.21–2.25 Å
O ×2 at 0.8928 0.8641 0.8487; neighbours 1 C at 1.27 Å, 1 U at 2.45 Å, 1 Ca at 2.53 Å
O ×2 at 0.1208 0.6425 0.1492; neighbours 1 C at 1.27 Å, 1 Ca at 2.48 Å, 1 U at 2.51 Å
O ×2 at 0.9494 0.0293 0.2573; neighbours 1 C at 1.28 Å, 2 U at 2.49–2.62 Å
O ×2 at 0.0652 0.4666 0.7391; neighbours 1 C at 1.28 Å, 2 U at 2.48–2.61 Å
O ×2 at 0.6299 0.0775 0.2328; neighbours 1 C at 1.30 Å, 2 U at 2.54–2.58 Å, 1 Ca at 2.75 Å
O ×2 at 0.3846 0.4183 0.7636; neighbours 1 C at 1.30 Å, 2 U at 2.55 Å, 1 Ca at 2.74 Å
O ×2 at 0.3318 0.9967 0.1009; neighbours 3 U at 2.19–2.24 Å
O ×2 at 0.6884 0.5008 0.8967; neighbours 3 U at 2.20–2.24 Å
O ×2 at 0.6633 0.0898 0.0578; neighbours 1 U at 1.78 Å
O ×2 at 0.3469 0.4097 0.9355; neighbours 1 U at 1.77 Å
O ×2 at 0.3719 0.9306 0.9614; neighbours 1 C at 1.28 Å, 2 U at 2.46–2.54 Å
O ×2 at 0.6442 0.5711 0.0331; neighbours 1 C at 1.28 Å, 2 U at 2.48–2.55 Å
O ×2 at 0.1755 0.8072 0.0540; neighbours 1 U at 1.83 Å, 1 Ca at 2.39 Å
O ×2 at 0.8345 0.6933 0.9373; neighbours 1 U at 1.83 Å, 1 Ca at 2.37 Å
O ×2 at 0.3046 0.3228 0.1553; neighbours 1 O at 1.27 Å, 1 Ca at 2.60 Å
O ×2 at 0.7386 0.1632 0.8244; neighbours 1 O at 1.26 Å, 1 Ca at 2.65 Å
O ×2 at 0.4010 0.2303 0.0736; neighbours 1 O at 1.26 Å
O ×2 at 0.5510 0.2448 0.8759; neighbours 1 O at 1.27 Å, 1 Ca at 2.77 Å
O ×2 at 0.2830 0.2970 0.0787; neighbours 2 O at 1.26 Å
O ×2 at 0.7046 0.1879 0.8911; neighbours 2 O at 1.26 Å
O ×2 at 0.9942 0.2951 0.2359; neighbours 1 O at 1.20 Å
O ×2 at 0.1157 0.2280 0.7965; neighbours 1 O at 1.21 Å
O ×2 at 0.8349 0.2489 0.2036; neighbours 1 O at 1.20 Å, 1 Ca at 2.70 Å
O ×2 at 0.1648 0.1963 0.8696; neighbours 1 O at 1.21 Å
O ×2 at 0.3613 0.9126 0.2621; neighbours 1 U at 1.82 Å, 1 Ca at 2.52 Å
O ×2 at 0.6552 0.5847 0.7341; neighbours 1 U at 1.82 Å, 1 Ca at 2.56 Å
Volume 365.5 Å³ per formula unit, formation energy -1249 kcal/mol

### Sc2OsIn
Space group Fm-3m (No. 225), 16 atoms in the conventional cell
Cell: a = 6.673 Å
Sc ×8 at 0.7500 0.2500 0.2500; neighbours 4 Os at 2.89 Å, 4 In at 2.89 Å, 6 Sc at 3.34 Å
In ×4 at 0.5000 0.0000 0.0000; neighbours 8 Sc at 2.89 Å, 6 Os at 3.34 Å
Os ×4 at 0.0000 0.0000 0.0000; neighbours 8 Sc at 2.89 Å, 6 In at 3.34 Å
Volume 74.3 Å³ per formula unit, formation energy -37 kcal/mol
Same arrangement of atoms: TcNiAl2, Ti2ReOs, NbCrTc2, Ti2ReAl

### LiAsO3
Space group R-3 (No. 148), 30 atoms in the conventional cell
Cell: a = 4.784 Å, c = 14.060 Å
Li ×6 at 0.6667 0.3333 0.4675; neighbours 6 O at 1.98–2.31 Å
As ×6 at 0.0000 0.0000 0.3386; neighbours 6 O at 1.81–1.84 Å, 3 As at 2.77 Å
O ×18 at 0.7018 0.0432 0.5941; neighbours 2 As at 1.81–1.84 Å, 2 Li at 1.98–2.31 Å
Volume 46.4 Å³ per formula unit, formation energy -214 kcal/mol

### CdH2O2
Space group P3m1 (No. 156), 5 atoms in the conventional cell
Cell: a = 3.743 Å, c = 4.277 Å
Cd ×1 at 0.0000 0.0000 0.9745; neighbours 6 O at 2.30–2.38 Å
H ×1 at 0.6667 0.3333 0.0167; neighbours 1 O at 0.97 Å
H ×1 at 0.3333 0.6667 0.4349; neighbours 1 O at 0.96 Å
O ×1 at 0.6667 0.3333 0.7897; neighbours 1 H at 0.97 Å, 3 Cd at 2.30 Å
O ×1 at 0.3333 0.6667 0.2095; neighbours 1 H at 0.96 Å, 3 Cd at 2.38 Å
Volume 51.9 Å³ per formula unit, formation energy -117 kcal/mol
Same arrangement of atoms: CaH2O2

### MgTi2S6
Space group Pmm2 (No. 25), 9 atoms in the conventional cell
Cell: a = 3.399 Å, b = 4.942 Å, c = 9.234 Å
Mg ×1 at 0.5000 0.0000 0.0304; neighbours 6 S at 2.48–2.57 Å
Ti ×1 at 0.0000 0.5000 0.6490; neighbours 8 S at 2.46–2.66 Å
Ti ×1 at 0.5000 0.0000 0.3541; neighbours 8 S at 2.43–2.65 Å
S ×2 at 0.0000 0.7466 0.1899; neighbours 2 S at 2.44–2.50 Å, 2 Mg at 2.57 Å, 2 Ti at 2.60 Å
S ×2 at 0.5000 0.7386 0.8010; neighbours 1 S at 2.36 Å, 1 Mg at 2.48 Å, 2 Ti at 2.50 Å
S ×1 at 0.5000 0.5000 0.4564; neighbours 4 Ti at 2.46–2.65 Å
S ×1 at 0.0000 0.0000 0.5426; neighbours 4 Ti at 2.43–2.66 Å
Volume 155.1 Å³ per formula unit, formation energy -232 kcal/mol

### Ag3As2TeO14
Space group P2_1 (No. 4), 40 atoms in the conventional cell
Cell: a = 7.475 Å, b = 9.776 Å, c = 8.346 Å, β = 116.52 °
Ag ×2 at 0.9711 0.2518 0.0456; neighbours 5 O at 1.94–2.71 Å
Ag ×2 at 0.9843 0.2509 0.4693; neighbours 4 O at 2.11–2.20 Å
Ag ×2 at 0.5743 0.2481 0.0432; neighbours 5 O at 1.94–2.74 Å
Te ×2 at 0.4829 0.2504 0.4658; neighbours 6 O at 1.88–1.94 Å
As ×2 at 0.1881 0.0590 0.8381; neighbours 4 O at 1.63–1.76 Å
As ×2 at 0.8491 0.9409 0.1597; neighbours 4 O at 1.63–1.76 Å
O ×2 at 0.1792 0.6201 0.8622; neighbours 1 As at 1.76 Å, 2 Ag at 2.07 Å
O ×2 at 0.8174 0.3798 0.1392; neighbours 1 As at 1.76 Å, 2 Ag at 2.07 Å
O ×2 at 0.5625 0.1715 0.7008; neighbours 1 Te at 1.94 Å
O ×2 at 0.2908 0.1272 0.3097; neighbours 1 Te at 1.88 Å, 1 Ag at 2.71 Å
O ×2 at 0.4792 0.8749 0.6883; neighbours 1 Te at 1.88 Å, 1 Ag at 2.74 Å
O ×2 at 0.7005 0.1783 0.4247; neighbours 1 Te at 1.94 Å, 1 Ag at 2.11 Å
O ×2 at 0.7752 0.8229 0.5742; neighbours 1 Te at 1.94 Å, 1 Ag at 2.11 Å
O ×2 at 0.3619 0.8268 0.2977; neighbours 1 Te at 1.94 Å
O ×2 at 0.1633 0.0807 0.6353; neighbours 1 As at 1.63 Å, 1 Ag at 2.20 Å
O ×2 at 0.4124 0.0868 0.0171; neighbours 1 As at 1.70 Å, 1 Ag at 1.94 Å
O ×2 at 0.8902 0.9123 0.9782; neighbours 1 As at 1.70 Å, 1 Ag at 1.94 Å
O ×2 at 0.0033 0.1446 0.8575; neighbours 1 As at 1.68 Å, 1 Ag at 1.99 Å
O ×2 at 0.6460 0.8556 0.1437; neighbours 1 As at 1.68 Å, 1 Ag at 1.99 Å
O ×2 at 0.0299 0.9186 0.3606; neighbours 1 As at 1.63 Å, 1 Ag at 2.20 Å
Volume 272.9 Å³ per formula unit, formation energy -130 kcal/mol

### CuVN2
Space group Cmcm (No. 63), 16 atoms in the conventional cell
Cell: a = 4.542 Å, b = 4.560 Å, c = 9.229 Å
V ×4 at 0.5000 0.3316 0.7500; neighbours 2 N at 1.82 Å
Cu ×4 at 0.5000 0.0000 0.0000; neighbours 6 N at 1.99–2.36 Å
N ×8 at 0.5000 0.4211 0.5581; neighbours 1 N at 1.29 Å, 1 V at 1.82 Å, 3 Cu at 1.99–2.36 Å
Volume 47.8 Å³ per formula unit, formation energy 55 kcal/mol

### Cs3VSe4
Space group I-43m (No. 217), 16 atoms in the conventional cell
Cell: a = 8.436 Å
Cs ×6 at 0.5000 0.0000 0.0000; neighbours 8 Se at 3.45–4.30 Å
V ×2 at 0.5000 0.5000 0.5000; neighbours 4 Se at 2.29 Å
Se ×8 at 0.3431 0.3431 0.6569; neighbours 1 V at 2.29 Å, 6 Cs at 3.45–4.30 Å
Volume 300.2 Å³ per formula unit, formation energy -218 kcal/mol
Same arrangement of atoms: Tl3VSe4, Na3PS4